Crystal structures (calculated, from a machine-learned potential, ±5 kJ/mol per atom)

### KCN2BrO4
Space group P-1 (No. 2), 18 atoms in the conventional cell
Cell: a = 6.197 Å, b = 6.971 Å, c = 7.290 Å, α = 116.11 °, β = 103.83 °, γ = 95.71 °
K ×2; neighbours 8 O at 2.71–2.97 Å, 3 Br at 3.52–4.07 Å
C ×2; neighbours 2 N at 1.38 Å, 1 Br at 1.85 Å
Br ×2; neighbours 1 C at 1.85 Å, 3 K at 3.52–4.07 Å
N ×2; neighbours 2 O at 1.25 Å, 1 C at 1.38 Å
N ×2; neighbours 2 O at 1.25 Å, 1 C at 1.38 Å
O ×2; neighbours 1 N at 1.25 Å, 2 K at 2.72–2.83 Å
O ×2; neighbours 1 N at 1.25 Å, 2 K at 2.78–2.91 Å
O ×2; neighbours 1 N at 1.25 Å, 2 K at 2.80–2.84 Å
O ×2; neighbours 1 N at 1.25 Å, 2 K at 2.71–2.97 Å
Volume 133.5 Å³ per formula unit, formation energy -335 kJ/mol

### Ba4Cu6PrYO14
Space group P-4m2 (No. 115), 26 atoms in the conventional cell
Cell: a = 3.851 Å, c = 23.287 Å
Ba ×2; neighbours 10 O at 2.74–2.97 Å
Ba ×2; neighbours 10 O at 2.74–2.98 Å
Pr ×1; neighbours 8 O at 2.43–2.45 Å
Y ×1; neighbours 8 O at 2.38–2.40 Å
Cu ×2; neighbours 5 O at 1.94–2.28 Å
Cu ×2; neighbours 5 O at 1.94–2.23 Å
Cu ×2; neighbours 4 O at 1.84–1.93 Å
O ×2; neighbours 2 Cu at 1.84–2.28 Å, 4 Ba at 2.74 Å
O ×2; neighbours 2 Cu at 1.85–2.23 Å, 4 Ba at 2.74 Å
O ×2; neighbours 2 Cu at 1.94 Å, 2 Y at 2.40 Å, 2 Ba at 2.94 Å
O ×2; neighbours 2 Cu at 1.95 Å, 2 Pr at 2.43 Å, 2 Ba at 2.98 Å
O ×2; neighbours 2 Cu at 1.95 Å, 2 Y at 2.38 Å, 2 Ba at 2.97 Å
O ×2; neighbours 2 Cu at 1.94 Å, 2 Pr at 2.45 Å, 2 Ba at 2.95 Å
O ×2; neighbours 2 Cu at 1.93 Å, 4 Ba at 2.85–2.88 Å
Volume 345.4 Å³ per formula unit, formation energy -5251 kJ/mol

### Rh2ZnCd
Space group Fm-3m (No. 225), 16 atoms in the conventional cell
Cell: a = 6.179 Å
Zn ×4; neighbours 8 Rh at 2.68 Å, 6 Cd at 3.09 Å
Cd ×4; neighbours 8 Rh at 2.68 Å, 6 Zn at 3.09 Å
Rh ×8; neighbours 4 Cd at 2.68 Å, 4 Zn at 2.68 Å, 6 Rh at 3.09 Å
Volume 59.0 Å³ per formula unit, formation energy -84 kJ/mol
Same arrangement of atoms: ScHfRu2, Sc2TcCu, MgAu2Al, V2RuOs